Crystal structure (computed, ±3 kJ/mol per atom)

### BaTm2Mo4O16
Space group C2/c (No. 15), 92 atoms in the conventional cell
Cell: a = 5.156 Å, b = 12.413 Å, c = 19.265 Å, β = 92.16 °
Ba ×4 at 0.5000 0.0347 0.2500; neighbours 10 O at 2.65–3.12 Å
Tm ×8 at 0.5028 0.1481 0.4686; neighbours 8 O at 2.26–2.41 Å
Mo ×8 at 0.5140 0.4407 0.0912; neighbours 5 O at 1.71–2.50 Å
Mo ×8 at 0.9950 0.2442 0.1463; neighbours 4 O at 1.72–1.85 Å
O ×8 at 0.6638 0.3286 0.0436; neighbours 1 Mo at 1.85 Å, 2 Tm at 2.33–2.41 Å
O ×8 at 0.8245 0.2626 0.4339; neighbours 1 Mo at 1.85 Å, 2 Tm at 2.30–2.33 Å
O ×8 at 0.6246 0.4184 0.3309; neighbours 1 Mo at 1.71 Å, 1 Ba at 2.91 Å
O ×8 at 0.7284 0.4494 0.6028; neighbours 1 Mo at 1.76 Å, 1 Tm at 2.33 Å, 1 Ba at 3.12 Å
O ×8 at 0.7328 0.1503 0.1328; neighbours 1 Mo at 1.80 Å, 1 Tm at 2.26 Å, 1 Ba at 2.97 Å
O ×8 at 0.7587 0.4831 0.4654; neighbours 1 Mo at 1.82 Å, 2 Tm at 2.38–2.40 Å
O ×8 at 0.8637 0.3667 0.1712; neighbours 2 Mo at 1.74–2.50 Å, 1 Ba at 2.66 Å
O ×8 at 0.7926 0.2006 0.2891; neighbours 1 Mo at 1.72 Å, 1 Ba at 2.65 Å
Volume 308.0 Å³ per formula unit, formation energy -5923 kJ/mol